Relaxed crystal structures (computed, ±0.05 eV per atom)

Tl2BeF4
Space group Pnma (No. 62), 28 atoms in the conventional cell
Cell: a = 7.691 Å, b = 5.766 Å, c = 10.229 Å
Be ×4 at 0.7429 0.2500 0.9206; neighbours 4 F at 1.54–1.56 Å
Tl ×4 at 0.9853 0.2500 0.3097; neighbours 7 F at 2.71–2.94 Å
Tl ×4 at 0.1665 0.2500 0.9090; neighbours 7 F at 2.89–2.98 Å
F ×4 at 0.0437 0.2500 0.5933; neighbours 1 Be at 1.54 Å, 2 Tl at 2.90–2.94 Å
F ×4 at 0.2020 0.7500 0.9325; neighbours 1 Be at 1.56 Å, 4 Tl at 2.71–2.91 Å
F ×8 at 0.1778 0.9701 0.1428; neighbours 1 Be at 1.55 Å, 4 Tl at 2.78–2.98 Å
Volume 113.4 Å³ per formula unit, formation energy -17.88 eV per formula unit

Mg6CoBi
Space group Amm2 (No. 38), 16 atoms in the conventional cell
Cell: a = 4.908 Å, b = 6.420 Å, c = 10.670 Å
Mg ×4 at 0.0000 0.7457 0.0872; neighbours 8 Mg at 3.04–3.27 Å, 2 Co at 3.07–3.15 Å, 2 Bi at 3.11 Å
Mg ×4 at 0.5000 0.7741 0.9127; neighbours 8 Mg at 2.90–3.52 Å, 2 Co at 2.97 Å, 2 Bi at 3.13 Å
Mg ×2 at 0.5000 0.5000 0.1717; neighbours 10 Mg at 2.95–3.28 Å, 2 Co at 3.01 Å
Mg ×2 at 0.5000 0.5000 0.6586; neighbours 10 Mg at 3.00–3.23 Å, 2 Bi at 3.09 Å
Co ×2 at 0.0000 0.5000 0.3344; neighbours 10 Mg at 2.97–3.15 Å, 2 Bi at 3.21 Å
Bi ×2 at 0.0000 0.5000 0.8354; neighbours 10 Mg at 3.09–3.13 Å, 2 Co at 3.21 Å
Volume 168.1 Å³ per formula unit, formation energy 0.63 eV per formula unit

CaV2O4
Space group P2_1/c (No. 14), 28 atoms in the conventional cell
Cell: a = 3.014 Å, b = 9.150 Å, c = 10.979 Å, β = 104.69 °
Ca ×4 at 0.5995 0.7446 0.3456; neighbours 8 O at 2.34–2.53 Å
V ×4 at 0.3531 0.5671 0.1116; neighbours 6 O at 1.97–2.10 Å
V ×4 at 0.8536 0.5802 0.6044; neighbours 6 O at 1.96–2.10 Å
O ×4 at 0.9179 0.7906 0.6636; neighbours 3 V at 2.03–2.10 Å, 2 Ca at 2.45–2.50 Å
O ×4 at 0.2188 0.8821 0.9756; neighbours 3 V at 2.00–2.10 Å, 2 Ca at 2.35 Å
O ×4 at 0.4791 0.9781 0.2180; neighbours 3 V at 1.96–2.05 Å, 2 Ca at 2.53 Å
O ×4 at 0.1846 0.5807 0.9268; neighbours 3 V at 1.97–2.07 Å, 2 Ca at 2.34–2.38 Å
Volume 73.2 Å³ per formula unit, formation energy -19.87 eV per formula unit

NdBO3
Space group Pnma (No. 62), 20 atoms in the conventional cell
Cell: a = 5.677 Å, b = 5.012 Å, c = 8.048 Å
Nd ×4 at 0.2575 0.2500 0.4154; neighbours 9 O at 2.37–2.67 Å
B ×4 at 0.4166 0.2500 0.7617; neighbours 3 O at 1.36 Å
O ×8 at 0.9109 0.0145 0.8246; neighbours 1 B at 1.37 Å, 3 Nd at 2.42–2.56 Å
O ×4 at 0.0987 0.7500 0.4308; neighbours 1 B at 1.36 Å, 3 Nd at 2.37–2.67 Å
Volume 57.3 Å³ per formula unit, formation energy -16.99 eV per formula unit